## Relaxed crystal structures (calculated, from a machine-learned potential, ±1.2 kcal/mol per atom)

### Zr2OsCu
Space group Fm-3m (No. 225), 16 atoms in the conventional cell
Cell: a = 6.518 Å
Zr ×8 at 0.2500 0.7500 0.7500; neighbours 4 Os at 2.82 Å, 4 Cu at 2.82 Å, 6 Zr at 3.26 Å
Cu ×4 at 0.5000 0.5000 0.5000; neighbours 8 Zr at 2.82 Å, 6 Os at 3.26 Å
Os ×4 at 0.0000 0.5000 0.5000; neighbours 8 Zr at 2.82 Å, 6 Cu at 3.26 Å
Volume 69.2 Å³ per formula unit, formation energy -32 kcal/mol
Same arrangement of atoms: Li2PtCd, NaMgCd2, Zr2TcRh, Lu2PdPt

### MgSi2
Space group Cm (No. 8), 24 atoms in the conventional cell
Cell: a = 9.498 Å, b = 3.593 Å, c = 11.950 Å, β = 92.10 °
Mg ×2 at 0.6322 0.5000 0.0456; neighbours 10 Si at 2.79–3.00 Å, 1 Mg at 3.12 Å
Mg ×2 at 0.7349 0.5000 0.8009; neighbours 6 Si at 2.67–2.84 Å, 3 Mg at 2.96–3.12 Å
Mg ×2 at 0.8313 0.0000 0.6227; neighbours 8 Si at 2.80–2.91 Å, 4 Mg at 2.94–2.96 Å
Mg ×2 at 0.9266 0.5000 0.4461; neighbours 8 Si at 2.67–3.11 Å, 2 Mg at 2.94 Å
Si ×2 at 0.9114 0.5000 0.9815; neighbours 4 Si at 2.53–2.61 Å, 4 Mg at 2.68–2.85 Å
Si ×2 at 0.8609 0.0000 0.1328; neighbours 6 Si at 2.56–2.65 Å, 3 Mg at 2.81–2.98 Å
Si ×2 at 0.7590 0.5000 0.2597; neighbours 5 Si at 2.55–2.64 Å, 2 Mg at 2.69–2.79 Å
Si ×2 at 0.5432 0.0000 0.6927; neighbours 4 Si at 2.61–2.65 Å, 6 Mg at 2.80–3.11 Å
Si ×2 at 0.5321 0.0000 0.2272; neighbours 4 Si at 2.59–2.65 Å, 3 Mg at 2.83–3.00 Å
Si ×2 at 0.9603 0.0000 0.8394; neighbours 4 Si at 2.53–2.65 Å, 5 Mg at 2.67–2.91 Å
Si ×2 at 0.6196 0.5000 0.5491; neighbours 4 Si at 2.61–2.64 Å, 5 Mg at 2.81–2.91 Å
Si ×2 at 0.7007 0.0000 0.4024; neighbours 5 Si at 2.55–2.64 Å, 4 Mg at 2.67–2.87 Å
Volume 50.9 Å³ per formula unit, formation energy 15 kcal/mol